## Crystal structure (computed, from a machine-learned potential, ±0.03 eV/atom)

Ca6Al7ClO16
Space group I-42d (No. 122), 120 atoms in the conventional cell
Cell: a = 11.986 Å, c = 11.942 Å
Ca ×8; neighbours 6 O at 2.37–2.55 Å, 1 Cl at 2.75 Å
Ca ×8; neighbours 6 O at 2.34–2.43 Å
Ca ×8; neighbours 6 O at 2.38–2.47 Å
Al ×16; neighbours 4 O at 1.72–1.77 Å
Al ×4; neighbours 4 O at 1.74 Å
Al ×8; neighbours 4 O at 1.74 Å
Cl ×4; neighbours 2 Ca at 2.75 Å
O ×16; neighbours 1 Al at 1.72 Å, 3 Ca at 2.34–2.45 Å
O ×16; neighbours 2 Al at 1.74–1.77 Å, 2 Ca at 2.37–2.47 Å
O ×16; neighbours 2 Al at 1.74–1.77 Å, 2 Ca at 2.37–2.55 Å
O ×16; neighbours 2 Al at 1.74–1.77 Å, 2 Ca at 2.38–2.43 Å
Volume 428.9 Å³ per formula unit, formation energy -3.450 eV/atom

## Reaction energies between solids at 0 K

AlCl3 + ScBr3 ⟶ AlBr3 + ScCl3   -27 ± 6 kJ/mol
2 K3N + Nd2O3 ⟶ 3 K2O + 2 NdN   -225 ± 40 kJ/mol

3 AlCl3 + DyCl3 -> DyAl3Cl12   0.27 ± 0.12 eV
P2O5 + 3 Sm2O3 -> 2 Sm3PO7   -5.95 ± 0.4 eV
PCl5 + SnCl4 -> SnPCl9   -0.61 ± 0.08 eV